Ternary oxides from Np2O5 and oxides of the alkali metals (calculated, from a machine-learned potential, ±0.08 eV)

element,reaction,reaction energy per formula unit formed (eV)
K,K2O + Np2O5 → 2 KNpO3,-1.71
Rb,Rb2O + Np2O5 → 2 RbNpO3,-1.78
Cs,Cs2O + Np2O5 → 2 CsNpO3,-1.38

---

Ternary oxides from PbO and oxides of the alkali metals (±3 kcal/mol)

K: reaction K2O + 2 PbO → K2Pb2O3; energy per formula unit of product -35 kcal/mol. Rb: reaction Rb2O + 2 PbO → Rb2Pb2O3; energy per formula unit of product -38 kcal/mol. Cs: reaction Cs2O + 2 PbO → Cs2Pb2O3; energy per formula unit of product -36 kcal/mol.

---

Ternary oxides from PbO2 and oxides of the alkali metals (±10 kJ/mol)

| element | reaction | energy per formula unit of product (kJ/mol) |
| --- | --- | --- |
| Li | Li2O + PbO2 = Li2PbO3 | -65 |
| Na | Na2O + PbO2 = Na2PbO3 | -195 |
| K | K2O + PbO2 = K2PbO3 | -204 |
| Rb | Rb2O + PbO2 = Rb2PbO3 | -209 |
| Cs | Cs2O + PbO2 = Cs2PbO3 | -205 |

---

Ternary oxides from PbO and oxides of the alkali metals (±13 kJ/mol)

element,reaction,reaction energy per formula unit formed (kJ/mol)
K,2 K2O + PbO = K4PbO3,−147
Rb,2 Rb2O + PbO = Rb4PbO3,−165
Cs,2 Cs2O + PbO = Cs4PbO3,−133